Relaxed crystal structures (computed, ±5 kJ/mol per atom)

### V2O3
Space group C2 (No. 5), 30 atoms in the conventional cell
Cell: a = 13.193 Å, b = 2.994 Å, c = 7.472 Å, β = 98.90 °
V ×4 at 0.5337 0.4871 0.3183; neighbours 6 O at 1.88–2.13 Å
V ×4 at 0.6485 0.0057 0.9909; neighbours 6 O at 1.92–2.13 Å, 1 V at 2.79 Å
V ×4 at 0.6855 0.0004 0.6335; neighbours 7 O at 1.97–2.50 Å, 1 V at 2.79 Å
O ×4 at 0.5565 0.0073 0.1661; neighbours 3 V at 1.88–1.98 Å
O ×4 at 0.6748 0.4986 0.4595; neighbours 4 V at 1.97–2.07 Å
O ×4 at 0.6150 0.5064 0.7870; neighbours 5 V at 2.00–2.19 Å
O ×4 at 0.7243 0.5049 0.1284; neighbours 4 V at 1.98–2.02 Å
O ×2 at 0.5000 0.9799 0.5000; neighbours 6 V at 2.10–2.50 Å
Volume 48.6 Å³ per formula unit, formation energy -1194 kJ/mol

---

### PbTe
Space group Fm-3m (No. 225), 8 atoms in the conventional cell
Cell: a = 6.425 Å
Te ×4 at 0.0000 0.0000 0.5000; neighbours 6 Pb at 3.21 Å
Pb ×4 at 0.0000 0.0000 0.0000; neighbours 6 Te at 3.21 Å
Volume 66.3 Å³ per formula unit, formation energy -67 kJ/mol
Same arrangement of atoms: ErS, LiH, WN, EuS

---

### As2SO6
Space group P2_12_12 (No. 18), 18 atoms in the conventional cell
Cell: a = 4.616 Å, b = 11.502 Å, c = 4.740 Å
As ×4 at 0.7629 0.8074 0.8170; neighbours 3 O at 1.76–1.89 Å
S ×2 at 0.0000 0.5000 0.8007; neighbours 4 O at 1.44–1.52 Å
O ×4 at 0.8724 0.5923 0.6384; neighbours 1 S at 1.44 Å
O ×4 at 0.4047 0.7604 0.8730; neighbours 2 As at 1.76–1.79 Å
O ×4 at 0.2696 0.0473 0.0004; neighbours 1 S at 1.52 Å, 1 As at 1.89 Å
Volume 125.8 Å³ per formula unit, formation energy -1214 kJ/mol

---

### RhN3
Space group Im-3 (No. 204), 32 atoms in the conventional cell
Cell: a = 6.514 Å
Rh ×8 at 0.2500 0.2500 0.2500; neighbours 6 N at 2.05 Å
N ×24 at 0.1175 0.5000 0.3879; neighbours 2 N at 1.46–1.53 Å, 2 Rh at 2.05 Å
Volume 34.6 Å³ per formula unit, formation energy 312 kJ/mol
Same arrangement of atoms: CoN3

---

### Ti3H2O7
Space group P1 (No. 1), 24 atoms in the conventional cell
Cell: a = 3.742 Å, b = 7.550 Å, c = 9.257 Å, α = 100.26 °, β = 90.29 °, γ = 91.11 °
Ti ×1 at 0.2316 0.4335 0.2115; neighbours 6 O at 1.72–2.33 Å
Ti ×1 at 0.7312 0.5699 0.7860; neighbours 6 O at 1.73–2.28 Å
Ti ×1 at 0.2202 0.3394 0.5193; neighbours 6 O at 1.79–2.30 Å
Ti ×1 at 0.7384 0.6673 0.4793; neighbours 6 O at 1.81–2.27 Å
Ti ×1 at 0.2338 0.2602 0.8216; neighbours 6 O at 1.83–2.14 Å
Ti ×1 at 0.7437 0.7445 0.1764; neighbours 6 O at 1.83–2.05 Å
H ×1 at 0.3773 0.9200 0.8814; neighbours 1 O at 0.97 Å
H ×1 at 0.0455 0.9090 0.7755; neighbours 1 O at 0.99 Å
H ×1 at 0.9431 0.0214 0.0526; neighbours 1 O at 0.97 Å
H ×1 at 0.9533 0.0888 0.2239; neighbours 1 O at 0.99 Å
O ×1 at 0.2237 0.3035 0.0388; neighbours 2 Ti at 1.72–1.98 Å
O ×1 at 0.7198 0.7052 0.9575; neighbours 2 Ti at 1.73–2.00 Å
O ×1 at 0.2049 0.2470 0.3272; neighbours 2 Ti at 1.79–1.92 Å
O ×1 at 0.7568 0.7598 0.6745; neighbours 2 Ti at 1.82–1.91 Å
O ×1 at 0.2136 0.1593 0.6267; neighbours 2 Ti at 1.82 Å
O ×1 at 0.7394 0.8462 0.3718; neighbours 2 Ti at 1.81–1.83 Å
O ×1 at 0.1759 0.9885 0.8568; neighbours 2 H at 0.97–0.99 Å, 1 Ti at 2.14 Å
O ×1 at 0.8322 0.0038 0.1438; neighbours 2 H at 0.97–0.99 Å, 1 Ti at 2.05 Å
O ×1 at 0.2383 0.6838 0.1621; neighbours 3 Ti at 1.91–2.02 Å
O ×1 at 0.7238 0.3154 0.8353; neighbours 3 Ti at 1.87–2.05 Å
O ×1 at 0.2351 0.5914 0.4525; neighbours 4 Ti at 1.96–2.33 Å
O ×1 at 0.7244 0.4168 0.5500; neighbours 4 Ti at 1.96–2.28 Å
O ×1 at 0.2296 0.4974 0.7559; neighbours 4 Ti at 1.95–2.30 Å
O ×1 at 0.7331 0.5077 0.2466; neighbours 4 Ti at 1.96–2.27 Å
Volume 128.6 Å³ per formula unit, formation energy -3091 kJ/mol

---

### Li9Co7O16
Space group P-1 (No. 2), 32 atoms in the conventional cell
Cell: a = 2.800 Å, b = 7.485 Å, c = 12.275 Å, α = 91.45 °, β = 90.08 °, γ = 100.70 °
Li ×2 at 0.4417 0.3754 0.8219; neighbours 6 O at 2.03–2.18 Å
Li ×2 at 0.6881 0.8749 0.5624; neighbours 6 O at 2.07–2.09 Å
Li ×2 at 0.9361 0.3768 0.3124; neighbours 6 O at 1.97–2.10 Å
Li ×2 at 0.8211 0.1297 0.9394; neighbours 6 O at 1.94–2.14 Å
Li ×1 at 0.0000 0.5000 0.0000; neighbours 6 O at 2.00–2.03 Å
Co ×2 at 0.6298 0.7443 0.8780; neighbours 6 O at 1.78–1.96 Å
Co ×2 at 0.8761 0.2500 0.6254; neighbours 6 O at 1.91 Å
Co ×2 at 0.2525 0.9991 0.7501; neighbours 6 O at 1.90–1.91 Å
Co ×1 at 0.5000 0.5000 0.5000; neighbours 6 O at 1.91 Å
O ×2 at 0.0380 0.5815 0.8456; neighbours 2 Co at 1.86–1.90 Å, 4 Li at 1.97–2.09 Å
O ×2 at 0.2892 0.0757 0.6025; neighbours 3 Co at 1.91 Å, 3 Li at 2.07–2.09 Å
O ×2 at 0.5377 0.5768 0.3526; neighbours 3 Co at 1.91 Å, 3 Li at 2.08–2.18 Å
O ×2 at 0.4049 0.3027 0.9804; neighbours 1 Co at 1.78 Å, 5 Li at 1.94–2.03 Å
O ×2 at 0.6667 0.8259 0.7276; neighbours 3 Co at 1.91–1.96 Å, 3 Li at 2.07–2.10 Å
O ×2 at 0.9132 0.3260 0.4774; neighbours 3 Co at 1.91 Å, 3 Li at 2.07–2.09 Å
O ×2 at 0.7808 0.0795 0.1041; neighbours 3 Co at 1.90–1.92 Å, 3 Li at 2.06–2.14 Å
O ×2 at 0.1610 0.8269 0.2274; neighbours 3 Co at 1.91 Å, 3 Li at 2.08–2.12 Å
Volume 252.7 Å³ per formula unit, formation energy -5360 kJ/mol

---

### MgCo4Cu3O12
Space group R3 (No. 146), 60 atoms in the conventional cell
Cell: a = 9.927 Å, c = 6.101 Å
Mg ×3 at 0.0000 0.0000 0.0685; neighbours 9 O at 2.30–2.44 Å
Co ×9 at 0.3355 0.1679 0.1854; neighbours 6 O at 1.86–1.91 Å
Co ×3 at 0.0000 0.0000 0.5279; neighbours 6 O at 1.86–1.91 Å
Cu ×9 at 0.1660 0.8337 0.3512; neighbours 4 O at 1.83–1.85 Å
O ×9 at 0.9822 0.1465 0.3461; neighbours 1 Cu at 1.84 Å, 2 Co at 1.88–1.91 Å, 1 Mg at 2.30 Å
O ×9 at 0.0199 0.8471 0.6760; neighbours 1 Cu at 1.83 Å, 2 Co at 1.86 Å
O ×9 at 0.1273 0.4177 0.5965; neighbours 1 Cu at 1.85 Å, 2 Co at 1.87–1.91 Å, 1 Mg at 2.44 Å
O ×9 at 0.8735 0.5822 0.4386; neighbours 1 Cu at 1.85 Å, 2 Co at 1.88 Å, 1 Mg at 2.30 Å
Volume 173.6 Å³ per formula unit, formation energy -2156 kJ/mol
Same arrangement of atoms: MgCu3Ni4O12

---

### Zn2Mo3O8
Space group C2/m (No. 12), 26 atoms in the conventional cell
Cell: a = 10.688 Å, b = 5.691 Å, c = 5.312 Å, β = 111.64 °
Zn ×4 at 0.3009 0.0000 0.3404; neighbours 4 O at 1.93–1.99 Å
Mo ×2 at 0.0000 0.0000 0.5000; neighbours 6 O at 2.00–2.10 Å
Mo ×4 at 0.5000 0.7930 0.0000; neighbours 6 O at 1.97–2.15 Å, 1 Mo at 2.36 Å
O ×4 at 0.1350 0.5000 0.2577; neighbours 2 Mo at 1.97 Å, 1 Zn at 1.99 Å
O ×4 at 0.1076 0.0000 0.2392; neighbours 1 Zn at 1.93 Å, 3 Mo at 2.10–2.15 Å
O ×8 at 0.3975 0.2514 0.2392; neighbours 1 Zn at 1.95 Å, 2 Mo at 1.98–2.00 Å
Volume 150.2 Å³ per formula unit, formation energy -2334 kJ/mol